# Relaxed crystal structures (calculated, ±0.9 kcal/mol per atom)

### ErN7O15
Space group P1 (No. 1), 69 atoms in the conventional cell
Cell: a = 9.549 Å, b = 10.481 Å, c = 10.711 Å, α = 85.00 °, β = 71.36 °, γ = 84.93 °
Er: neighbours 8 to 10 O at 2.28–2.54 Å
N: neighbours 0 to 3 O at 1.07–1.31 Å
O: neighbours 1 N at 1.07–1.31 Å, 0 to 1 Er at 2.28–2.54 Å
Volume 336.6 Å³ per formula unit, formation energy −182 kcal/mol

### ZnN2Cl2
Space group C2/m (No. 12), 20 atoms in the conventional cell
Cell: a = 18.362 Å, b = 6.231 Å, c = 4.306 Å, β = 94.51 °
Zn ×4 at 0.5000 0.2496 0.0000; neighbours 4 Cl at 2.30 Å
N ×8 at 0.2655 0.7569 0.1146; neighbours 1 N at 1.10 Å
Cl ×4 at 0.5722 0.5000 0.7812; neighbours 2 Zn at 2.30 Å
Cl ×4 at 0.4266 0.0000 0.7355; neighbours 2 Zn at 2.30 Å
Volume 122.8 Å³ per formula unit, formation energy −97 kcal/mol

### K2U3Te2O14
Space group P-1 (No. 2), 21 atoms in the conventional cell
Cell: a = 6.859 Å, b = 6.963 Å, c = 7.881 Å, α = 101.85 °, β = 103.44 °, γ = 99.43 °
K ×2 at 0.3986 0.7047 0.8376; neighbours 8 O at 2.75–3.13 Å
U ×2 at 0.8329 0.3986 0.7620; neighbours 7 O at 1.81–2.43 Å
U ×1 at 0.0000 0.0000 0.0000; neighbours 6 O at 1.82–2.33 Å
Te ×2 at 0.6826 0.8392 0.5129; neighbours 3 O at 1.86–1.88 Å
O ×2 at 0.2342 0.0364 0.9273; neighbours 1 U at 1.82 Å, 2 K at 2.77–2.83 Å
O ×2 at 0.6012 0.3894 0.8406; neighbours 1 U at 1.83 Å, 2 K at 2.75–2.79 Å
O ×2 at 0.0528 0.3962 0.6715; neighbours 1 U at 1.81 Å, 1 K at 2.77 Å
O ×2 at 0.9897 0.3191 0.0246; neighbours 3 U at 2.20–2.32 Å, 1 K at 3.09 Å
O ×2 at 0.1934 0.9602 0.2708; neighbours 1 Te at 1.88 Å, 2 U at 2.33–2.43 Å
O ×2 at 0.2653 0.3573 0.3653; neighbours 1 Te at 1.86 Å, 1 U at 2.26 Å, 1 K at 3.13 Å
O ×2 at 0.5923 0.1908 0.4815; neighbours 1 Te at 1.88 Å, 1 U at 2.43 Å, 1 K at 2.77 Å
Volume 349.3 Å³ per formula unit, formation energy −1259 kcal/mol